Lowest-energy products of mixtures of solids, 0 K (computed)

3 ReS2 + 4 Sc ⟶ 3 Re + 2 Sc2S3
Formation energies (eV): ReS2 -1.840; Sc 0.000; Re 0.000; Sc2S3 -11.074.
ΔE = 3×(0.000) + 2×(-11.074) − 3×(-1.840) − 4×(0.000) ≈ -16.63 ± 0.4 eV

ThF4 + Zr: no products of lower energy found

AgCl + ZnCl2: no products of lower energy found

ScF3 + CdF2: no products of lower energy found

---

Dy2S3 + BeS: no products of lower energy found
UF6 + Ti ⟶ TiF3 + UF3   -6.82 ± 0.16 eV

---

EuSe + Mg: no products of lower energy found
Cs2S + Pm -> 2 Cs + PmS   -24 ± 3 kcal/mol
CeF4 + ScF3: no products of lower energy found
GdCl3 + YCl3: no products of lower energy found
CeF4 + K -> KCeF4   -96 ± 3 kcal/mol
HfO2 + Li2O -> Li2HfO3   -14 ± 2 kcal/mol

---

US3 + 2 Gd -> 2 GdS + US   -7.04 ± 0.5 eV
CeN + TbN: no products of lower energy found
Ho2Te3 + Al: no products of lower energy found
PmI3 + PI3: no products of lower energy found

---

MnCl2 + Pb: no products of lower energy found
3 K2Se + 5 TiSe2 ⟶ 5 KSe + KTi5Se8   -12 ± 17 kcal/mol

---

WO2 + Al2O3: no products of lower energy found
3 EuO + 3 Ga2O3 ⟶ Ga + Eu3Ga5O12   -3.07 ± 0.4 eV
SrI2 + Ba ⟶ Sr + BaI2   -0.44 ± 0.08 eV